Crystal structures (computed, machine-learned potential, ±0.07 eV/atom)

### TmFeAl
Space group Amm2 (No. 38), 24 atoms in the conventional cell
Cell: a = 8.525 Å, b = 5.332 Å, c = 9.269 Å
Tm ×4 at 0.1849 0.5000 0.1672
Tm ×4 at 0.3015 0.0000 0.3367
Al ×2 at 0.0000 0.0000 0.1654
Al ×4 at 0.5000 0.2455 0.0825
Al ×2 at 0.5000 0.5000 0.3351
Fe ×4 at 0.2398 0.5000 0.4929
Fe ×4 at 0.0000 0.2519 0.4206
Volume 52.7 Å³ per formula unit, formation energy -0.334 eV/atom

### TmFe5Al7
Space group Imm2 (No. 44), 26 atoms in the conventional cell
Cell: a = 5.003 Å, b = 8.626 Å, c = 8.614 Å
Tm ×2 at 0.5000 0.0000 0.4955
Al ×2 at 0.5000 0.0000 0.8398
Al ×2 at 0.5000 0.0000 0.1614
Al ×4 at 0.0000 0.1582 0.0077
Al ×2 at 0.0000 0.0000 0.7266
Al ×4 at 0.5000 0.7085 0.9955
Fe ×8 at 0.7518 0.2496 0.7512
Fe ×2 at 0.0000 0.0000 0.2652
Volume 185.9 Å³ per formula unit, formation energy -0.359 eV/atom

### U2FeAl3
Space group R-3m (No. 166), 18 atoms in the conventional cell
Cell: a = 5.258 Å, c = 13.400 Å
U ×6 at 0.3333 0.6667 0.5335
Al ×9 at 0.1667 0.3333 0.3333
Fe ×3 at 0.0000 0.0000 0.5000
Volume 106.9 Å³ per formula unit, formation energy -0.243 eV/atom
Same arrangement of atoms: Tb2Co3Ni, Yb2Al3Ga, Y2Ru3Co, Li2Cu3Zn

### UFe4Al8
Space group I4/mmm (No. 139), 26 atoms in the conventional cell
Cell: a = 8.703 Å, c = 4.996 Å
U ×2 at 0.0000 0.0000 0.0000
Al ×8 at 0.5000 0.2806 0.0000
Al ×8 at 0.5000 0.8430 0.5000
Fe ×8 at 0.2500 0.7500 0.2500
Volume 189.2 Å³ per formula unit, formation energy -0.333 eV/atom
Same arrangement of atoms: SmFe4Al8, YCr4Al8, PrMn4Al8, NpFe4Al8

### UFeAl
Space group Amm2 (No. 38), 24 atoms in the conventional cell
Cell: a = 8.579 Å, b = 5.260 Å, c = 8.761 Å
U ×4 at 0.1814 0.5000 0.1528
U ×4 at 0.2846 0.5000 0.8516
Al ×2 at 0.0000 0.5000 0.6530
Al ×4 at 0.5000 0.2457 0.0929
Al ×2 at 0.5000 0.5000 0.3412
Fe ×4 at 0.2522 0.5000 0.5031
Fe ×4 at 0.0000 0.7603 0.9023
Volume 49.4 Å³ per formula unit, formation energy -0.199 eV/atom

### UFe5Al7
Space group Imm2 (No. 44), 26 atoms in the conventional cell
Cell: a = 4.982 Å, b = 8.669 Å, c = 8.644 Å
U ×2 at 0.0000 0.5000 0.0073
Al ×2 at 0.0000 0.5000 0.6582
Al ×2 at 0.0000 0.5000 0.3452
Al ×4 at 0.5000 0.6552 0.4919
Al ×2 at 0.5000 0.5000 0.7753
Al ×4 at 0.0000 0.2112 0.5033
Fe ×8 at 0.7480 0.7503 0.7485
Fe ×2 at 0.5000 0.5000 0.2296
Volume 186.7 Å³ per formula unit, formation energy -0.302 eV/atom

### VFe2Al
Space group P4/mmm (No. 123), 4 atoms in the conventional cell
Cell: a = 2.871 Å, c = 5.694 Å
Al ×1 at 0.0000 0.0000 0.0000
V ×1 at 0.0000 0.0000 0.5000
Fe ×2 at 0.5000 0.5000 0.7411
Volume 46.9 Å³ per formula unit, formation energy -0.289 eV/atom
Same arrangement of atoms: MnIr2Ga, MgAg2Cd, MnIr2Al, TiNi2Zn

### V2FeAl
Space group Cmm2 (No. 35), 8 atoms in the conventional cell
Cell: a = 3.104 Å, b = 4.160 Å, c = 8.173 Å
Al ×2 at 0.0000 0.0000 0.0112
V ×2 at 0.0000 0.0000 0.4923
V ×2 at 0.0000 0.5000 0.7463
Fe ×2 at 0.0000 0.5000 0.2502
Volume 52.8 Å³ per formula unit, formation energy -0.098 eV/atom

* * *

Crystal structures (±0.05 eV per atom)

### VFe2Al
Space group Fm-3m (No. 225), 16 atoms in the conventional cell
Cell: a = 5.713 Å
Al ×4; neighbours 8 Fe at 2.47 Å, 6 V at 2.86 Å
V ×4; neighbours 8 Fe at 2.47 Å, 6 Al at 2.86 Å
Fe ×8; neighbours 4 V at 2.47 Å, 4 Al at 2.47 Å, 6 Fe at 2.86 Å
Volume 46.6 Å³ per formula unit, formation energy -1.37 eV per formula unit
Same arrangement of atoms: LiIr2Ga, NaY2In, BeVFe2, Ti2ReGa

---

### YFe3Al9
Space group C2/m (No. 12), 26 atoms in the conventional cell
Cell: a = 5.034 Å, b = 12.448 Å, c = 6.691 Å, β = 111.43 °
Y ×2; neighbours 14 Al at 3.05–3.35 Å, 6 Fe at 3.36–3.37 Å
Al ×8; neighbours 3 Fe at 2.49–2.55 Å, 7 Al at 2.63–2.92 Å, 2 Y at 3.13–3.20 Å
Al ×8; neighbours 3 Fe at 2.58–2.72 Å, 6 Al at 2.65–2.92 Å, 1 Y at 3.05 Å
Al ×2; neighbours 2 Fe at 2.52 Å, 8 Al at 2.63–2.75 Å, 2 Y at 3.35 Å
Fe ×2; neighbours 10 Al at 2.52–2.72 Å, 2 Y at 3.37 Å
Fe ×4; neighbours 8 Al at 2.49–2.65 Å, 2 Fe at 2.52 Å, 2 Y at 3.36 Å
Volume 195.1 Å³ per formula unit, formation energy -4.73 eV per formula unit